## Relaxed crystal structures (computed, ±0.03 eV/atom)

Ag8MgSi2O8
Space group P2 (No. 3), 19 atoms in the conventional cell
Cell: a = 6.888 Å, b = 5.147 Å, c = 8.851 Å, β = 99.14 °
Mg ×1 at 0.0000 0.4512 0.0000; neighbours 4 O at 1.97–1.98 Å
Si ×1 at 0.5000 0.9222 0.5000; neighbours 4 O at 1.62–1.65 Å
Si ×1 at 0.0000 0.9541 0.0000; neighbours 4 O at 1.63 Å
Ag ×2 at 0.1734 0.4424 0.5947; neighbours 1 O at 2.21 Å, 2 Ag at 2.69 Å
Ag ×2 at 0.6372 0.7736 0.1748; neighbours 2 O at 2.06–2.08 Å
Ag ×2 at 0.0541 0.8546 0.3612; neighbours 2 O at 2.33–2.45 Å, 2 Ag at 2.68–2.70 Å
Ag ×2 at 0.2756 0.4013 0.2985; neighbours 3 O at 2.18–2.36 Å
O ×2 at 0.0412 0.1545 0.1447; neighbours 1 Si at 1.63 Å, 1 Mg at 1.98 Å, 2 Ag at 2.32–2.45 Å
O ×2 at 0.3051 0.0991 0.5009; neighbours 1 Si at 1.62 Å, 3 Ag at 2.21–2.36 Å
O ×2 at 0.8220 0.7472 0.0115; neighbours 1 Si at 1.64 Å, 1 Mg at 1.97 Å, 1 Ag at 2.08 Å
O ×2 at 0.4680 0.7388 0.3456; neighbours 1 Si at 1.65 Å, 2 Ag at 2.06–2.18 Å
Volume 309.9 Å³ per formula unit, formation energy -1.228 eV/atom

---

Ag4MgTi2Si2O10
Space group P1 (No. 1), 19 atoms in the conventional cell
Cell: a = 5.846 Å, b = 6.425 Å, c = 6.489 Å, α = 90.54 °, β = 95.98 °, γ = 94.43 °
Mg ×1 at 0.4164 0.9940 0.8888; neighbours 4 O at 2.04–2.17 Å
Ti ×1 at 0.1051 0.4800 0.0185; neighbours 5 O at 1.69–2.04 Å
Ti ×1 at 0.9077 0.9818 0.5452; neighbours 5 O at 1.74–2.19 Å
Si ×1 at 0.0104 0.4713 0.5341; neighbours 4 O at 1.62 Å
Si ×1 at 0.9865 0.9858 0.0288; neighbours 4 O at 1.60–1.65 Å
Ag ×1 at 0.5572 0.5744 0.7105; neighbours 3 O at 2.17–2.40 Å
Ag ×1 at 0.6337 0.6398 0.1709; neighbours 3 O at 2.22–2.70 Å, 1 Ag at 2.56 Å
Ag ×1 at 0.3702 0.8331 0.3861; neighbours 3 O at 2.27–2.76 Å, 1 Ag at 2.56 Å
Ag ×1 at 0.4636 0.2668 0.3571; neighbours 3 O at 2.30–2.60 Å
O ×1 at 0.1997 0.4687 0.7361; neighbours 1 Si at 1.63 Å, 1 Ti at 1.97 Å, 1 Ag at 2.17 Å
O ×1 at 0.1380 0.4766 0.3237; neighbours 1 Si at 1.62 Å, 1 Ti at 1.97 Å, 2 Ag at 2.41–2.58 Å
O ×1 at 0.8980 0.9783 0.2547; neighbours 1 Si at 1.60 Å, 1 Ti at 1.88 Å, 1 Ag at 2.59 Å
O ×1 at 0.7685 0.9839 0.8452; neighbours 1 Si at 1.65 Å, 1 Mg at 2.11 Å, 1 Ti at 2.19 Å
O ×1 at 0.8712 0.6796 0.5511; neighbours 1 Si at 1.63 Å, 1 Ti at 1.94 Å, 2 Ag at 2.26–2.70 Å
O ×1 at 0.8248 0.2686 0.5362; neighbours 1 Si at 1.63 Å, 1 Ti at 1.94 Å, 1 Ag at 2.30 Å
O ×1 at 0.1904 0.1782 0.0212; neighbours 1 Si at 1.65 Å, 1 Ti at 2.04 Å, 1 Mg at 2.08 Å, 1 Ag at 2.60 Å
O ×1 at 0.1407 0.7885 0.9922; neighbours 1 Si at 1.64 Å, 1 Ti at 1.99 Å, 1 Mg at 2.17 Å, 1 Ag at 2.76 Å
O ×1 at 0.8154 0.4341 0.9770; neighbours 1 Ti at 1.69 Å, 2 Ag at 2.22–2.40 Å
O ×1 at 0.2028 0.0166 0.6226; neighbours 1 Ti at 1.74 Å, 1 Mg at 2.04 Å, 1 Ag at 2.27 Å
Volume 241.6 Å³ per formula unit, formation energy -2.142 eV/atom

---

Ag4MgTi2Si2O10
Space group Cm (No. 8), 38 atoms in the conventional cell
Cell: a = 9.004 Å, b = 9.065 Å, c = 7.336 Å, β = 95.16 °
Mg ×2 at 0.7257 0.0000 0.2536; neighbours 3 O at 1.92–1.97 Å
Ti ×2 at 0.9994 0.0000 0.0370; neighbours 5 O at 1.68–2.04 Å
Ti ×2 at 0.9888 0.5000 0.9163; neighbours 5 O at 1.71–1.98 Å
Si ×4 at 0.7467 0.7486 0.9826; neighbours 4 O at 1.61–1.65 Å
Ag ×2 at 0.8101 0.5000 0.3130; neighbours 3 O at 2.35–2.37 Å
Ag ×2 at 0.7554 0.0000 0.6299; neighbours 3 O at 2.22–2.41 Å
Ag ×4 at 0.4905 0.8422 0.5648; neighbours 2 O at 2.38–2.59 Å
O ×4 at 0.6509 0.6456 0.1101; neighbours 1 Si at 1.62 Å, 1 Ti at 1.94 Å, 1 Ag at 2.37 Å
O ×4 at 0.8460 0.8580 0.1257; neighbours 1 Si at 1.65 Å, 1 Mg at 1.97 Å, 1 Ti at 2.04 Å
O ×4 at 0.1380 0.6470 0.8497; neighbours 1 Si at 1.62 Å, 1 Ti at 1.98 Å, 2 Ag at 2.38–2.41 Å
O ×4 at 0.3475 0.8475 0.8554; neighbours 1 Si at 1.61 Å, 1 Ti at 1.91 Å, 1 Ag at 2.59 Å
O ×2 at 0.9686 0.0000 0.8070; neighbours 1 Ti at 1.68 Å, 1 Ag at 2.22 Å
O ×2 at 0.5226 0.0000 0.1497; neighbours 1 Ti at 1.71 Å, 1 Mg at 1.92 Å, 1 Ag at 2.35 Å
Volume 298.2 Å³ per formula unit, formation energy -2.102 eV/atom